Relaxed crystal structures (calculated, machine-learned potential, ±1.2 kcal/mol per atom)

### C4NCl2
Space group P2_1/c (No. 14), 56 atoms in the conventional cell
Cell: a = 6.418 Å, b = 18.747 Å, c = 7.887 Å, β = 94.39 °
C ×4 at 0.1217 0.3207 0.7283
C ×4 at 0.1685 0.8765 0.6443
C ×4 at 0.0997 0.9435 0.6928
C ×4 at 0.0817 0.4492 0.7205
C ×4 at 0.1899 0.3878 0.6782
C ×4 at 0.3523 0.8705 0.5542
C ×4 at 0.0576 0.8150 0.6836
C ×4 at 0.1335 0.7467 0.6363
N ×4 at 0.5014 0.6347 0.9812
N ×4 at 0.1990 0.6921 0.5964
Cl ×4 at 0.2544 0.2455 0.6804
Cl ×4 at 0.2392 0.4826 0.1457
Cl ×4 at 0.4035 0.3941 0.5634
Cl ×4 at 0.1701 0.5316 0.6695
Volume 118.3 Å³ per formula unit, formation energy 24 kcal/mol

### MgCuO2
Space group I4_1/amd (No. 141), 16 atoms in the conventional cell, origin choice 2
Cell: a = 4.016 Å, c = 9.278 Å
Mg ×4 at 0.5000 0.2500 0.1250
Cu ×4 at 0.5000 0.7500 0.3750
O ×8 at 0.5000 0.7500 0.1105
Volume 37.4 Å³ per formula unit, formation energy -176 kcal/mol

### Ba2SmGaTe5
Space group P-1 (No. 2), 18 atoms in the conventional cell
Cell: a = 7.755 Å, b = 9.214 Å, c = 10.010 Å, α = 103.43 °, β = 103.01 °, γ = 107.40 °
Ba ×2 at 0.3535 0.5142 0.7115
Ba ×2 at 0.6407 0.9820 0.2942
Sm ×2 at 0.9986 0.7342 0.9983
Ga ×2 at 0.8084 0.8735 0.6878
Te ×2 at 0.4826 0.7398 0.4903
Te ×2 at 0.9860 0.6726 0.6756
Te ×2 at 0.9857 0.1591 0.6788
Te ×2 at 0.6922 0.4060 0.9407
Te ×2 at 0.7031 0.9087 0.9301
Volume 314.8 Å³ per formula unit, formation energy -320 kcal/mol

### MgMo3WTe4Se2S2
Space group P3m1 (No. 156), 13 atoms in the conventional cell
Cell: a = 3.415 Å, c = 36.097 Å
Mg ×1 at 0.0000 0.0000 0.3681
Te ×1 at 0.3333 0.6667 0.7062
Te ×1 at 0.6667 0.3333 0.0492
Te ×1 at 0.6667 0.3333 0.1512
Te ×1 at 0.3333 0.6667 0.6040
Mo ×1 at 0.3333 0.6667 0.1001
Mo ×1 at 0.3333 0.6667 0.4697
Mo ×1 at 0.6667 0.3333 0.2778
W ×1 at 0.6667 0.3333 0.6552
Se ×1 at 0.6667 0.3333 0.4216
Se ×1 at 0.6667 0.3333 0.5141
S ×1 at 0.3333 0.6667 0.3249
S ×1 at 0.3333 0.6667 0.2381
Volume 364.5 Å³ per formula unit, formation energy -124 kcal/mol

### BeTiO3
Space group Amm2 (No. 38), 10 atoms in the conventional cell
Cell: a = 2.822 Å, b = 5.171 Å, c = 7.961 Å
Ti ×2 at 0.0000 0.0000 0.2076
Be ×2 at 0.5000 0.0000 0.5466
O ×4 at 0.5000 0.7388 0.6565
O ×2 at 0.0000 0.0000 0.4327
Volume 58.1 Å³ per formula unit, formation energy -357 kcal/mol

### DyYIr2
Space group I4/mmm (No. 139), 8 atoms in the conventional cell
Cell: a = 4.808 Å, c = 6.776 Å
Dy ×2 at 0.5000 0.5000 0.5000
Y ×2 at 0.0000 0.0000 0.5000
Ir ×4 at 0.5000 0.0000 0.7500
Volume 78.3 Å³ per formula unit, formation energy -71 kcal/mol